Crystal structures (calculated, from a machine-learned potential, ±3 kJ/mol per atom)

### Na3Al2Nb2SiP5O24
Space group P1 (No. 1), 111 atoms in the conventional cell
Cell: a = 8.513 Å, b = 8.545 Å, c = 21.684 Å, α = 89.78 °, β = 89.90 °, γ = 60.15 °
Na: neighbours 6 to 8 O at 2.25–3.04 Å
Nb: neighbours 6 O at 1.83–2.05 Å
Al: neighbours 6 O at 1.80–2.00 Å
Si: neighbours 4 O at 1.57–1.67 Å
P: neighbours 4 O at 1.49–1.57 Å
O: neighbours 0 to 1 P at 1.49–1.57 Å, 0 to 1 Nb at 1.83–2.05 Å, 0 to 2 Na at 2.25–3.04 Å, 0 to 1 Si at 1.57–1.67 Å, 0 to 1 Al at 1.80–2.00 Å
Volume 456.0 Å³ per formula unit, formation energy -9984 kJ/mol

### Na7Al3NbSi3P3O24
Space group P1 (No. 1), 123 atoms in the conventional cell
Cell: a = 8.671 Å, b = 8.674 Å, c = 21.261 Å, α = 89.81 °, β = 89.93 °, γ = 60.21 °
Na: neighbours 6 to 9 O at 2.24–3.04 Å
Nb: neighbours 6 O at 1.85–2.09 Å
Al: neighbours 6 O at 1.79–2.12 Å
Si: neighbours 4 O at 1.59–1.74 Å
P: neighbours 4 O at 1.50–1.58 Å
O: neighbours 0 to 1 P at 1.50–1.58 Å, 0 to 1 Al at 1.79–2.12 Å, 0 to 3 Na at 2.24–3.04 Å, 0 to 1 Si at 1.59–1.74 Å, 0 to 1 Nb at 1.85–2.09 Å
Volume 462.6 Å³ per formula unit, formation energy -11259 kJ/mol

### NaAlNb3SiP5O24
Space group P1 (No. 1), 105 atoms in the conventional cell
Cell: a = 8.554 Å, b = 8.561 Å, c = 21.945 Å, α = 89.76 °, β = 89.90 °, γ = 60.08 °
Na: neighbours 6 O at 2.31–2.66 Å
Nb: neighbours 6 O at 1.85–2.06 Å
Al: neighbours 6 O at 1.79–1.94 Å
Si: neighbours 4 O at 1.55–1.64 Å
P: neighbours 4 O at 1.48–1.57 Å
O: neighbours 0 to 1 P at 1.48–1.57 Å, 0 to 1 Nb at 1.85–2.06 Å, 0 to 1 Si at 1.55–1.64 Å, 0 to 1 Al at 1.79–1.94 Å, 0 to 1 Na at 2.31–2.66 Å
Volume 464.3 Å³ per formula unit, formation energy -9366 kJ/mol

### Na2AlNbSiP2O12
Space group Cc (No. 9), 228 atoms in the conventional cell
Cell: a = 14.903 Å, b = 8.625 Å, c = 21.601 Å, β = 90.37 °
Na ×4; neighbours 8 O at 2.32–2.81 Å
Na ×4; neighbours 8 O at 2.24–2.89 Å
Na ×4; neighbours 8 O at 2.26–2.77 Å
Na ×4; neighbours 6 O at 2.31–2.53 Å
Na ×4; neighbours 6 O at 2.28–2.58 Å
Na ×4; neighbours 6 O at 2.28–2.63 Å
Nb ×4; neighbours 6 O at 1.89–2.05 Å
Nb ×4; neighbours 6 O at 1.91–2.05 Å
Nb ×4; neighbours 6 O at 1.87–2.06 Å
Al ×4; neighbours 6 O at 1.78–2.02 Å
Al ×4; neighbours 6 O at 1.86–2.02 Å
Al ×4; neighbours 6 O at 1.80–2.04 Å
Si ×4; neighbours 4 O at 1.57–1.68 Å
Si ×4; neighbours 4 O at 1.60–1.65 Å
Si ×4; neighbours 4 O at 1.58–1.66 Å
P ×4; neighbours 4 O at 1.49–1.57 Å
P ×4; neighbours 4 O at 1.50–1.57 Å
P ×4; neighbours 4 O at 1.49–1.56 Å
P ×4; neighbours 4 O at 1.49–1.56 Å
P ×4; neighbours 4 O at 1.49–1.56 Å
P ×4; neighbours 4 O at 1.50–1.56 Å
O ×4; neighbours 1 P at 1.51 Å, 1 Al at 2.01 Å, 1 Na at 2.41 Å
O ×4; neighbours 1 P at 1.50 Å, 1 Al at 1.89 Å, 1 Na at 2.81 Å
O ×4; neighbours 1 Si at 1.57 Å, 1 Al at 1.78 Å
O ×4; neighbours 1 Si at 1.64 Å, 1 Nb at 1.89 Å, 1 Na at 2.40 Å
O ×4; neighbours 1 P at 1.57 Å, 1 Nb at 1.93 Å
O ×4; neighbours 1 P at 1.57 Å, 1 Nb at 1.93 Å, 1 Na at 2.71 Å
O ×4; neighbours 1 P at 1.50 Å, 1 Al at 1.91 Å
O ×4; neighbours 1 Si at 1.60 Å, 1 Al at 1.86 Å, 2 Na at 2.39–2.69 Å
O ×4; neighbours 1 P at 1.49 Å, 1 Al at 1.87 Å
O ×4; neighbours 1 P at 1.56 Å, 1 Nb at 1.91 Å
O ×4; neighbours 1 Si at 1.65 Å, 1 Nb at 1.92 Å, 1 Na at 2.47 Å
O ×4; neighbours 1 P at 1.56 Å, 1 Nb at 1.92 Å, 1 Na at 2.89 Å
O ×4; neighbours 1 P at 1.49 Å, 1 Al at 1.89 Å
O ×4; neighbours 1 P at 1.52 Å, 1 Al at 1.98 Å, 1 Na at 2.45 Å
O ×4; neighbours 1 Si at 1.58 Å, 1 Al at 1.80 Å, 1 Na at 2.61 Å
O ×4; neighbours 1 Si at 1.66 Å, 1 Nb at 1.87 Å, 1 Na at 2.61 Å
O ×4; neighbours 1 P at 1.55 Å, 1 Nb at 1.98 Å, 1 Na at 2.77 Å
O ×4; neighbours 1 P at 1.56 Å, 1 Nb at 1.91 Å
O ×4; neighbours 1 Si at 1.59 Å, 1 Al at 1.86 Å, 2 Na at 2.26–2.31 Å
O ×4; neighbours 1 P at 1.50 Å, 1 Al at 1.91 Å, 1 Na at 2.37 Å
O ×4; neighbours 1 P at 1.51 Å, 1 Al at 2.02 Å, 2 Na at 2.37–2.46 Å
O ×4; neighbours 1 P at 1.56 Å, 1 Nb at 2.05 Å, 2 Na at 2.38–2.53 Å
O ×4; neighbours 1 Si at 1.63 Å, 1 Nb at 1.91 Å, 1 Na at 2.53 Å
O ×4; neighbours 1 P at 1.56 Å, 1 Nb at 2.04 Å, 2 Na at 2.45–2.51 Å
O ×4; neighbours 1 Si at 1.60 Å, 1 Al at 1.87 Å, 2 Na at 2.28–2.36 Å
O ×4; neighbours 1 P at 1.51 Å, 1 Al at 2.02 Å, 2 Na at 2.32–2.42 Å
O ×4; neighbours 1 P at 1.49 Å, 1 Al at 1.93 Å, 1 Na at 2.37 Å
O ×4; neighbours 1 P at 1.56 Å, 1 Nb at 2.02 Å, 2 Na at 2.46–2.55 Å
O ×4; neighbours 1 P at 1.56 Å, 1 Nb at 2.05 Å, 2 Na at 2.36–2.58 Å
O ×4; neighbours 1 Si at 1.63 Å, 1 Nb at 1.91 Å, 1 Na at 2.49 Å
O ×4; neighbours 1 P at 1.51 Å, 1 Al at 2.04 Å, 2 Na at 2.36–2.43 Å
O ×4; neighbours 1 Si at 1.60 Å, 1 Al at 1.86 Å, 2 Na at 2.24–2.47 Å
O ×4; neighbours 1 P at 1.49 Å, 1 Al at 1.92 Å, 1 Na at 2.28 Å
O ×4; neighbours 1 P at 1.56 Å, 1 Nb at 2.06 Å, 2 Na at 2.44–2.54 Å
O ×4; neighbours 1 P at 1.53 Å, 1 Nb at 2.03 Å, 1 Na at 2.48 Å
O ×4; neighbours 1 Si at 1.68 Å, 1 Nb at 1.90 Å, 2 Na at 2.43–2.63 Å
Volume 231.4 Å³ per formula unit, formation energy -5153 kJ/mol

### Na3AlNbSi2PO12
Space group Cc (No. 9), 240 atoms in the conventional cell
Cell: a = 15.161 Å, b = 26.183 Å, c = 8.881 Å, β = 125.45 °
Na ×4; neighbours 6 O at 2.31–2.58 Å
Na ×4; neighbours 6 O at 2.27–2.84 Å
Na ×4; neighbours 5 O at 2.28–2.66 Å
Na ×4; neighbours 8 O at 2.27–2.91 Å
Na ×4; neighbours 8 O at 2.28–2.92 Å
Na ×4; neighbours 8 O at 2.36–2.72 Å
Na ×4; neighbours 7 O at 2.28–3.02 Å
Na ×4; neighbours 8 O at 2.28–2.99 Å
Na ×4; neighbours 8 O at 2.35–3.04 Å
Nb ×4; neighbours 6 O at 1.87–2.11 Å
Nb ×4; neighbours 6 O at 1.85–2.14 Å
Nb ×4; neighbours 6 O at 1.85–2.11 Å
Al ×4; neighbours 6 O at 1.81–2.26 Å
Al ×4; neighbours 6 O at 1.82–2.18 Å
Al ×4; neighbours 5 O at 1.76–1.90 Å
Si ×4; neighbours 4 O at 1.60–1.64 Å
Si ×4; neighbours 4 O at 1.58–1.64 Å
Si ×4; neighbours 4 O at 1.58–1.67 Å
Si ×4; neighbours 4 O at 1.60–1.65 Å
Si ×4; neighbours 4 O at 1.57–1.68 Å
Si ×4; neighbours 4 O at 1.58–1.68 Å
P ×4; neighbours 4 O at 1.49–1.57 Å
P ×4; neighbours 4 O at 1.51–1.58 Å
P ×4; neighbours 4 O at 1.51–1.55 Å
O ×4; neighbours 1 Si at 1.66 Å, 1 Nb at 1.94 Å, 2 Na at 2.40–2.46 Å
O ×4; neighbours 1 Si at 1.68 Å, 1 Nb at 1.97 Å, 3 Na at 2.45–2.67 Å
O ×4; neighbours 1 Si at 1.64 Å, 1 Nb at 1.99 Å, 3 Na at 2.48–2.66 Å
O ×4; neighbours 1 Si at 1.60 Å, 1 Al at 1.88 Å, 3 Na at 2.36–2.40 Å
O ×4; neighbours 1 Si at 1.58 Å, 1 Al at 1.87 Å, 2 Na at 2.27 Å
O ×4; neighbours 1 Si at 1.61 Å, 1 Al at 1.83 Å, 2 Na at 2.27 Å
O ×4; neighbours 1 P at 1.52 Å, 1 Al at 1.90 Å, 1 Na at 2.28 Å
O ×4; neighbours 1 P at 1.51 Å, 1 Al at 1.88 Å, 1 Na at 2.28 Å
O ×4; neighbours 1 P at 1.49 Å, 1 Al at 1.90 Å
O ×4; neighbours 1 P at 1.54 Å, 1 Nb at 2.00 Å, 1 Na at 3.04 Å
O ×4; neighbours 1 P at 1.55 Å, 1 Nb at 1.95 Å, 1 Na at 2.83 Å
O ×4; neighbours 1 P at 1.57 Å, 1 Nb at 1.99 Å, 2 Na at 2.53–3.02 Å
O ×4; neighbours 1 Si at 1.63 Å, 1 Nb at 1.91 Å, 1 Na at 2.48 Å
O ×4; neighbours 1 Si at 1.64 Å, 1 Nb at 1.97 Å, 3 Na at 2.48–2.84 Å
O ×4; neighbours 1 Si at 1.64 Å, 1 Nb at 1.91 Å, 1 Na at 2.39 Å
O ×4; neighbours 1 Si at 1.60 Å, 1 Al at 1.92 Å, 3 Na at 2.35–2.58 Å
O ×4; neighbours 1 Si at 1.57 Å, 1 Al at 1.86 Å, 1 Na at 2.30 Å
O ×4; neighbours 1 Si at 1.59 Å, 1 Al at 1.90 Å, 2 Na at 2.32 Å
O ×4; neighbours 1 Si at 1.60 Å, 1 Al at 1.81 Å, 2 Na at 2.68–2.80 Å
O ×4; neighbours 1 Si at 1.58 Å, 1 Al at 1.76 Å, 1 Na at 2.69 Å
O ×4; neighbours 1 Si at 1.58 Å, 1 Al at 1.82 Å, 1 Na at 2.53 Å
O ×4; neighbours 1 Si at 1.65 Å, 1 Nb at 1.87 Å, 1 Na at 2.92 Å
O ×4; neighbours 1 Si at 1.68 Å, 1 Nb at 1.85 Å, 1 Na at 2.72 Å
O ×4; neighbours 1 Si at 1.68 Å, 1 Nb at 1.85 Å, 1 Na at 2.91 Å
O ×4; neighbours 1 Si at 1.64 Å, 1 Nb at 1.94 Å, 1 Na at 2.53 Å
O ×4; neighbours 1 Si at 1.64 Å, 1 Nb at 1.97 Å, 2 Na at 2.37–2.69 Å
O ×4; neighbours 1 Si at 1.67 Å, 1 Nb at 1.92 Å, 2 Na at 2.44–2.62 Å
O ×4; neighbours 1 Si at 1.60 Å, 1 Al at 1.87 Å, 2 Na at 2.42–2.78 Å
O ×4; neighbours 1 Si at 1.60 Å, 1 Al at 1.89 Å, 1 Na at 2.34 Å
O ×4; neighbours 1 Si at 1.58 Å, 1 Al at 1.93 Å, 1 Na at 2.41 Å
O ×4; neighbours 1 P at 1.54 Å, 1 Nb at 2.11 Å, 2 Na at 2.44–2.51 Å
O ×4; neighbours 1 P at 1.58 Å, 1 Nb at 2.14 Å, 3 Na at 2.41–2.52 Å
O ×4; neighbours 1 P at 1.55 Å, 1 Nb at 2.11 Å, 2 Na at 2.41–2.53 Å
O ×4; neighbours 1 P at 1.53 Å, 1 Al at 2.26 Å, 3 Na at 2.31–2.49 Å
O ×4; neighbours 1 P at 1.51 Å, 1 Al at 2.18 Å, 2 Na at 2.41–2.48 Å
O ×4; neighbours 1 P at 1.51 Å, 4 Na at 2.41–2.99 Å
Volume 239.3 Å³ per formula unit, formation energy -5494 kJ/mol

### Na7Al2Nb2Si5PO24
Space group P1 (No. 1), 123 atoms in the conventional cell
Cell: a = 8.800 Å, b = 8.808 Å, c = 21.499 Å, α = 89.62 °, β = 89.87 °, γ = 60.12 °
Na: neighbours 6 to 8 O at 2.26–3.01 Å
Nb: neighbours 6 O at 1.85–2.15 Å
Al: neighbours 6 O at 1.82–2.14 Å
Si: neighbours 4 O at 1.58–1.67 Å
P: neighbours 4 O at 1.50–1.57 Å
O: neighbours 0 to 1 Si at 1.58–1.67 Å, 0 to 1 Al at 1.82–2.14 Å, 0 to 3 Na at 2.26–3.01 Å, 0 to 1 Nb at 1.85–2.15 Å, 0 to 1 P at 1.50–1.57 Å
Volume 481.6 Å³ per formula unit, formation energy -11320 kJ/mol

### Na4AlNb3Si5SO24
Space group P1 (No. 1), 114 atoms in the conventional cell
Cell: a = 8.773 Å, b = 8.775 Å, c = 21.961 Å, α = 90.06 °, β = 91.39 °, γ = 119.76 °
Na: neighbours 6 to 8 O at 2.24–3.02 Å
Nb: neighbours 6 O at 1.83–2.25 Å
Al: neighbours 5 to 6 O at 1.76–2.20 Å
Si: neighbours 4 O at 1.57–1.69 Å
S: neighbours 4 O at 1.43–1.51 Å
O: neighbours 0 to 1 S at 1.43–1.51 Å, 0 to 3 Na at 2.24–3.02 Å, 0 to 1 Al at 1.76–2.20 Å, 0 to 1 Si at 1.57–1.69 Å, 0 to 1 Nb at 1.83–2.25 Å
Volume 489.0 Å³ per formula unit, formation energy -10158 kJ/mol

### Na14Al6Nb2Si9S3O48
Space group P1 (No. 1), 246 atoms in the conventional cell
Cell: a = 8.760 Å, b = 15.055 Å, c = 21.517 Å, α = 90.08 °, β = 90.18 °, γ = 90.07 °
Na: neighbours 5 to 8 O at 2.21–3.04 Å
Nb: neighbours 6 O at 1.81–2.20 Å
Al: neighbours 4 to 6 O at 1.73–2.25 Å
Si: neighbours 4 O at 1.58–1.70 Å
S: neighbours 4 O at 1.44–1.49 Å
O: neighbours 0 to 1 S at 1.44–1.49 Å, 0 to 1 Al at 1.73–2.25 Å, 0 to 4 Na at 2.21–3.04 Å, 0 to 1 Si at 1.58–1.70 Å, 0 to 1 Nb at 1.81–2.20 Å
Volume 945.9 Å³ per formula unit, formation energy -21527 kJ/mol